## Relaxed crystal structures (calculated, ±0.05 eV/atom)

LiSn3NbP6O24
Space group P1 (No. 1), 35 atoms in the conventional cell
Cell: a = 8.441 Å, b = 8.453 Å, c = 8.843 Å, α = 118.16 °, β = 90.20 °, γ = 119.73 °
Li ×1 at 0.6744 0.1918 0.5471; neighbours 5 O at 2.06–2.27 Å
Nb ×1 at 0.8648 0.7213 0.5678; neighbours 6 O at 1.92–2.02 Å
Sn ×1 at 0.1483 0.2999 0.4390; neighbours 6 O at 1.99–2.05 Å
Sn ×1 at 0.3671 0.7246 0.0804; neighbours 6 O at 2.00–2.04 Å
Sn ×1 at 0.6433 0.2999 0.9386; neighbours 6 O at 1.98–2.05 Å
P ×1 at 0.0436 0.7947 0.2547; neighbours 4 O at 1.52–1.55 Å
P ×1 at 0.4622 0.5018 0.2486; neighbours 4 O at 1.52–1.54 Å
P ×1 at 0.2638 0.7990 0.7510; neighbours 4 O at 1.51–1.56 Å
P ×1 at 0.7563 0.2207 0.2588; neighbours 4 O at 1.50–1.55 Å
P ×1 at 0.5382 0.5082 0.7550; neighbours 4 O at 1.51–1.55 Å
P ×1 at 0.9655 0.2296 0.7510; neighbours 4 O at 1.50–1.55 Å
O ×1 at 0.2639 0.6207 0.5884; neighbours 1 P at 1.51 Å, 1 Sn at 2.01 Å
O ×1 at 0.1287 0.4185 0.9222; neighbours 1 P at 1.50 Å, 1 Sn at 2.02 Å
O ×1 at 0.3412 0.3434 0.6152; neighbours 1 P at 1.52 Å, 1 Sn at 2.02 Å
O ×1 at 0.3059 0.8092 0.9229; neighbours 1 P at 1.51 Å, 1 Sn at 2.00 Å
O ×1 at 0.0208 0.9781 0.3025; neighbours 1 P at 1.52 Å, 1 Sn at 2.00 Å
O ×1 at 0.3239 0.3378 0.2905; neighbours 1 P at 1.52 Å, 1 Sn at 1.99 Å
O ×1 at 0.2422 0.8553 0.2410; neighbours 1 P at 1.52 Å, 1 Sn at 2.01 Å
O ×1 at 0.5350 0.6513 0.9394; neighbours 1 P at 1.51 Å, 1 Sn at 2.03 Å
O ×1 at 0.0624 0.7611 0.7197; neighbours 1 P at 1.56 Å, 1 Nb at 1.92 Å
O ×1 at 0.3994 0.6436 0.2529; neighbours 1 P at 1.52 Å, 1 Sn at 2.01 Å
O ×1 at 0.6155 0.0171 0.2601; neighbours 1 P at 1.54 Å, 1 Sn at 2.04 Å, 1 Li at 2.14 Å
O ×1 at 0.4033 0.0099 0.7652; neighbours 1 P at 1.51 Å, 1 Sn at 1.99 Å
O ×1 at 0.9528 0.2592 0.2702; neighbours 1 P at 1.52 Å, 1 Sn at 2.00 Å
O ×1 at 0.6160 0.3791 0.7586; neighbours 1 P at 1.54 Å, 1 Sn at 2.05 Å, 1 Li at 2.06 Å
O ×1 at 0.4756 0.3791 0.0624; neighbours 1 P at 1.52 Å, 1 Sn at 1.98 Å
O ×1 at 0.6819 0.6589 0.6994; neighbours 1 P at 1.55 Å, 1 Nb at 1.95 Å
O ×1 at 0.7685 0.1748 0.7705; neighbours 1 P at 1.52 Å, 1 Sn at 2.02 Å, 1 Li at 2.22 Å
O ×1 at 0.9703 0.2650 0.5956; neighbours 1 P at 1.53 Å, 1 Sn at 2.05 Å, 1 Li at 2.24 Å
O ×1 at 0.9667 0.0271 0.6947; neighbours 1 P at 1.55 Å, 1 Nb at 1.93 Å
O ×1 at 0.6843 0.2025 0.0918; neighbours 1 P at 1.50 Å, 1 Sn at 1.99 Å
O ×1 at 0.6622 0.6508 0.3897; neighbours 1 P at 1.54 Å, 1 Nb at 1.96 Å
O ×1 at 0.8902 0.5921 0.0787; neighbours 1 P at 1.52 Å, 1 Sn at 1.99 Å
O ×1 at 0.7629 0.4020 0.4317; neighbours 1 P at 1.55 Å, 1 Nb at 2.02 Å, 1 Li at 2.27 Å
O ×1 at 0.0172 0.7475 0.4060; neighbours 1 P at 1.55 Å, 1 Nb at 1.94 Å
Volume 459.2 Å³ per formula unit, formation energy -2.448 eV/atom

CuSeO3
Space group Pbca (No. 61), 40 atoms in the conventional cell
Cell: a = 5.939 Å, b = 12.195 Å, c = 6.956 Å
Cu ×8 at 0.3487 0.4071 0.9232; neighbours 5 O at 1.96–2.21 Å
Se ×8 at 0.3880 0.3542 0.4474; neighbours 3 O at 1.68–1.72 Å
O ×8 at 0.5250 0.0910 0.1429; neighbours 1 Se at 1.72 Å, 2 Cu at 1.98–2.21 Å
O ×8 at 0.1441 0.0695 0.9551; neighbours 1 Se at 1.72 Å, 2 Cu at 1.97–1.99 Å
O ×8 at 0.2943 0.2360 0.5418; neighbours 1 Se at 1.68 Å, 1 Cu at 1.96 Å
Volume 63.0 Å³ per formula unit, formation energy -0.907 eV/atom

CoP2O7
Space group P2_1/c (No. 14), 40 atoms in the conventional cell
Cell: a = 7.884 Å, b = 5.012 Å, c = 13.758 Å, β = 108.57 °
Co ×4 at 0.7169 0.2793 0.6296; neighbours 6 O at 1.83–2.25 Å
P ×4 at 0.8422 0.7355 0.8086; neighbours 4 O at 1.48–1.57 Å
P ×4 at 0.2958 0.2890 0.0196; neighbours 4 O at 1.50–1.61 Å
O ×4 at 0.2767 0.5009 0.2397; neighbours 1 P at 1.53 Å, 1 Co at 2.10 Å
O ×4 at 0.1482 0.2394 0.0760; neighbours 2 P at 1.57–1.61 Å
O ×4 at 0.2774 0.0437 0.2553; neighbours 1 P at 1.54 Å, 1 Co at 2.25 Å
O ×4 at 0.5272 0.7093 0.4014; neighbours 1 P at 1.52 Å, 1 Co at 1.83 Å
O ×4 at 0.2893 0.5813 0.9936; neighbours 1 P at 1.51 Å, 1 Co at 1.95 Å
O ×4 at 0.7606 0.6140 0.5732; neighbours 1 P at 1.50 Å, 1 Co at 1.92 Å
O ×4 at 0.0296 0.7249 0.8073; neighbours 1 P at 1.48 Å, 1 Co at 1.93 Å
Volume 128.8 Å³ per formula unit, formation energy -1.814 eV/atom

Pb6BAs5O20
Space group P-4 (No. 81), 32 atoms in the conventional cell
Cell: a = 7.176 Å, c = 9.668 Å
B ×1 at 0.5000 0.5000 0.5000; neighbours 4 O at 1.46 Å
As ×4 at 0.7272 0.6972 0.6981; neighbours 4 O at 1.66–1.73 Å
As ×1 at 0.0000 0.0000 0.0000; neighbours 4 O at 1.69 Å
Pb ×2 at 0.0000 0.5000 0.9689; neighbours 6 O at 2.46–2.62 Å
Pb ×4 at 0.1649 0.2218 0.3235; neighbours 7 O at 2.38–2.90 Å
O ×4 at 0.7828 0.4936 0.7724; neighbours 1 As at 1.68 Å, 2 Pb at 2.46–2.53 Å
O ×4 at 0.6651 0.4532 0.4185; neighbours 1 B at 1.46 Å, 1 As at 1.73 Å, 1 Pb at 2.79 Å
O ×4 at 0.0806 0.8257 0.8996; neighbours 1 As at 1.69 Å, 2 Pb at 2.38–2.50 Å
O ×4 at 0.6423 0.8570 0.8046; neighbours 1 As at 1.66 Å, 2 Pb at 2.62–2.71 Å
O ×4 at 0.0978 0.2080 0.6051; neighbours 1 As at 1.69 Å, 3 Pb at 2.41–2.90 Å
Volume 497.9 Å³ per formula unit, formation energy -1.553 eV/atom

KLiEr2Mo4O16
Space group C2/c (No. 15), 96 atoms in the conventional cell
Cell: a = 5.150 Å, b = 12.462 Å, c = 19.229 Å, β = 93.10 °
K ×4 at 0.5000 0.0326 0.2500; neighbours 10 O at 2.64–3.11 Å
Li ×4 at 0.5000 0.3151 0.2500; neighbours 4 O at 2.00–2.04 Å
Er ×8 at 0.4984 0.1472 0.0319; neighbours 8 O at 2.26–2.45 Å
Mo ×8 at 0.5143 0.4385 0.0925; neighbours 5 O at 1.73–2.49 Å
Mo ×8 at 0.0070 0.2444 0.1479; neighbours 4 O at 1.73–1.85 Å
O ×8 at 0.6629 0.3308 0.0424; neighbours 1 Mo at 1.84 Å, 2 Er at 2.33–2.45 Å
O ×8 at 0.8624 0.3632 0.1728; neighbours 2 Mo at 1.74–2.49 Å, 1 K at 2.66 Å
O ×8 at 0.7626 0.4815 0.4632; neighbours 1 Mo at 1.82 Å, 2 Er at 2.37–2.40 Å
O ×8 at 0.8200 0.2631 0.4329; neighbours 1 Mo at 1.85 Å, 2 Er at 2.31–2.35 Å
O ×8 at 0.6181 0.4117 0.3286; neighbours 1 Mo at 1.73 Å, 1 Li at 2.00 Å, 1 K at 2.96 Å
O ×8 at 0.7250 0.4514 0.6022; neighbours 1 Mo at 1.75 Å, 1 Er at 2.35 Å, 1 K at 3.11 Å
O ×8 at 0.7485 0.1510 0.1321; neighbours 1 Mo at 1.78 Å, 1 Er at 2.26 Å, 1 K at 3.04 Å
O ×8 at 0.7707 0.2058 0.2860; neighbours 1 Mo at 1.73 Å, 1 Li at 2.04 Å, 1 K at 2.64 Å
Volume 308.1 Å³ per formula unit, formation energy -2.561 eV/atom

CaMg6Cu
Space group Amm2 (No. 38), 16 atoms in the conventional cell
Cell: a = 4.960 Å, b = 6.104 Å, c = 12.337 Å
Ca ×2 at 0.5000 0.0000 0.1917; neighbours 2 Cu at 3.18 Å, 10 Mg at 3.18–3.49 Å
Mg ×4 at 0.5000 0.2527 0.4363; neighbours 1 Cu at 2.74 Å, 8 Mg at 3.02–3.33 Å, 2 Ca at 3.39–3.49 Å
Mg ×4 at 0.0000 0.7428 0.0807; neighbours 2 Cu at 2.93 Å, 6 Mg at 2.96–3.17 Å, 2 Ca at 3.24 Å
Mg ×2 at 0.0000 0.0000 0.3534; neighbours 8 Mg at 3.09–3.17 Å, 2 Ca at 3.18 Å
Mg ×2 at 0.0000 0.5000 0.3047; neighbours 8 Mg at 3.11–3.33 Å, 2 Cu at 3.37 Å
Cu ×2 at 0.5000 0.5000 0.1195; neighbours 8 Mg at 2.74–3.37 Å, 2 Ca at 3.18 Å
Volume 186.7 Å³ per formula unit, formation energy 0.055 eV/atom